# Relaxed crystal structure (calculated, ±1.2 kcal/mol per atom)

BaSrTl2
Space group Amm2 (No. 38), 8 atoms in the conventional cell
Cell: a = 5.092 Å, b = 4.418 Å, c = 12.915 Å
Ba ×2 at 0.5000 0.5000 0.3959
Sr ×2 at 0.0000 0.0000 0.6109
Tl ×2 at 0.5000 0.5000 0.6713
Tl ×2 at 0.0000 0.0000 0.3222
Volume 145.3 Å³ per formula unit, formation energy -48 kcal/mol


# Relaxed crystal structures (±0.05 eV per atom)

EuIr2
Space group Fd-3m (No. 227), 24 atoms in the conventional cell, origin choice 2
Cell: a = 7.558 Å
Eu ×8 at 0.6250 0.6250 0.6250
Ir ×16 at 0.2500 0.0000 0.2500
Volume 54.0 Å³ per formula unit, formation energy −1.28 eV per formula unit
Same arrangement of atoms: ZrMo2, NdRu2, SrIr2, LaPt2

BaCe2FeS5
Space group I4/mcm (No. 140), 36 atoms in the conventional cell
Cell: a = 7.836 Å, c = 13.574 Å
Ba ×4 at 0.0000 0.0000 0.2500
Ce ×8 at 0.6609 0.8391 0.5000
Fe ×4 at 0.0000 0.5000 0.2500
S ×16 at 0.8494 0.3494 0.1351
S ×4 at 0.5000 0.5000 0.0000
Volume 208.4 Å³ per formula unit, formation energy −18.51 eV per formula unit
Same arrangement of atoms: BaPr2FeS5, BaZnLa2S5, BaNd2FeS5, BaZnNd2O5

BaEuNbSbO6
Space group P1 (No. 1), 40 atoms in the conventional cell
Cell: a = 8.399 Å, b = 8.554 Å, c = 8.633 Å, α = 87.37 °, β = 88.34 °, γ = 87.19 °
Ba ×1 at 0.0057 0.0040 0.0127
Ba ×1 at 0.5033 0.4900 0.4936
Ba ×1 at 0.0061 0.5091 0.5068
Ba ×1 at 0.4700 0.9958 0.4886
Eu ×1 at 0.5015 0.4969 0.9727
Eu ×1 at 0.9342 0.9874 0.4639
Eu ×1 at 0.5012 0.9997 0.9731
Eu ×1 at 0.0086 0.4987 0.0024
Nb ×1 at 0.7383 0.2412 0.2360
Nb ×1 at 0.2607 0.2690 0.7665
Nb ×1 at 0.7513 0.7480 0.7603
Nb ×1 at 0.2537 0.7477 0.2418
Sb ×1 at 0.2606 0.7440 0.7698
Sb ×1 at 0.7161 0.7055 0.2167
Sb ×1 at 0.2711 0.2782 0.2345
Sb ×1 at 0.7505 0.2739 0.7720
O ×1 at 0.2179 0.7187 0.9973
O ×1 at 0.7523 0.6657 0.9976
O ×1 at 0.2555 0.3059 0.0089
O ×1 at 0.7700 0.3118 0.9953
O ×1 at 0.9696 0.6872 0.7550
O ×1 at 0.0427 0.3252 0.7736
O ×1 at 0.0310 0.8003 0.2698
O ×1 at 0.9626 0.1962 0.2480
O ×1 at 0.2577 0.0541 0.8127
O ×1 at 0.3187 0.9496 0.1982
O ×1 at 0.7658 0.9503 0.8271
O ×1 at 0.6949 0.0432 0.1747
O ×1 at 0.2975 0.7347 0.4534
O ×1 at 0.7314 0.7992 0.5454
O ×1 at 0.2942 0.2702 0.5510
O ×1 at 0.7037 0.1935 0.4511
O ×1 at 0.4998 0.7677 0.7980
O ×1 at 0.5142 0.2484 0.8016
O ×1 at 0.4886 0.6614 0.2018
O ×1 at 0.5028 0.3226 0.2201
O ×1 at 0.3035 0.5165 0.7517
O ×1 at 0.1981 0.5000 0.2557
O ×1 at 0.7110 0.5013 0.7190
O ×1 at 0.7835 0.4872 0.2817
Volume 154.7 Å³ per formula unit, formation energy −27.49 eV per formula unit

CsLaTa6Br18
Space group P-31c (No. 163), 52 atoms in the conventional cell
Cell: a = 9.703 Å, c = 18.148 Å
Cs ×2 at 0.3333 0.6667 0.7500
La ×2 at 0.6667 0.3333 0.7500
Ta ×12 at 0.8448 0.0307 0.5650
Br ×12 at 0.6240 0.0642 0.6578
Br ×12 at 0.0369 0.2298 0.6617
Br ×12 at 0.2681 0.4229 0.5004
Volume 739.8 Å³ per formula unit, formation energy −34.02 eV per formula unit
Same arrangement of atoms: CsTiNb6Cl18, CsErTa6Br18

LiTb2P2O8
Space group C2 (No. 5), 26 atoms in the conventional cell
Cell: a = 6.121 Å, b = 10.191 Å, c = 5.706 Å, β = 120.07 °
Li ×2 at 0.0000 0.6070 0.5000
Tb ×2 at 0.5000 0.3901 0.5000
Tb ×2 at 0.5000 0.6265 0.0000
P ×2 at 0.0000 0.6253 0.0000
P ×2 at 0.0000 0.3678 0.5000
O ×4 at 0.2280 0.4609 0.6698
O ×4 at 0.0637 0.7081 0.8142
O ×4 at 0.2383 0.5433 0.1717
O ×4 at 0.0797 0.2868 0.3307
Volume 154.0 Å³ per formula unit, formation energy −39.20 eV per formula unit

K3CdB5O10
Space group P2_1/c (No. 14), 76 atoms in the conventional cell
Cell: a = 7.501 Å, b = 18.821 Å, c = 8.304 Å, β = 120.27 °
K ×4 at 0.8879 0.5773 0.8637
K ×4 at 0.8634 0.5651 0.3033
K ×4 at 0.3016 0.7522 0.0731
Cd ×4 at 0.4008 0.5910 0.8616
B ×4 at 0.7175 0.7166 0.0090
B ×4 at 0.3698 0.5664 0.1993
B ×4 at 0.5926 0.6557 0.4470
B ×4 at 0.9673 0.6874 0.6504
B ×4 at 0.3516 0.5722 0.4853
O ×4 at 0.4953 0.8741 0.0484
O ×4 at 0.6862 0.6466 0.9929
O ×4 at 0.2724 0.5458 0.5851
O ×4 at 0.5001 0.6241 0.2590
O ×4 at 0.8129 0.6387 0.5506
O ×4 at 0.3186 0.5303 0.0418
O ×4 at 0.5625 0.7331 0.4327
O ×4 at 0.7229 0.4540 0.6968
O ×4 at 0.1545 0.6687 0.7831
O ×4 at 0.9228 0.7401 0.1119
Volume 253.1 Å³ per formula unit, formation energy −47.83 eV per formula unit

Ca2S2O9
Space group P3_121 (No. 152), 39 atoms in the conventional cell
Cell: a = 6.961 Å, c = 12.514 Å
Ca ×3 at 0.4801 0.0000 0.3333
Ca ×3 at 0.4738 0.0000 0.8333
S ×6 at 0.4689 0.0025 0.5833
O ×3 at 0.0810 0.0000 0.8333
O ×6 at 0.3400 0.4727 0.6791
O ×6 at 0.1346 0.4136 0.9869
O ×6 at 0.4844 0.3486 0.8225
O ×6 at 0.4222 0.1447 0.5142
Volume 175.1 Å³ per formula unit, formation energy −27.41 eV per formula unit

CoO2
Space group R-3m (No. 166), 18 atoms in the conventional cell
Cell: a = 2.799 Å, c = 25.863 Å
Co ×3 at 0.6667 0.3333 0.3333
Co ×3 at 0.3333 0.6667 0.1667
O ×6 at 0.3333 0.6667 0.2973
O ×6 at 0.0000 0.0000 0.2029
Volume 29.2 Å³ per formula unit, formation energy −2.68 eV per formula unit
Same arrangement of atoms: MnO2, CdBr2